X3B7IO13, X = Cr, Mn, Fe, Ni, Cu and Zn, space group F-43c (No. 219) (computed, from a machine-learned potential, ±0.03 eV/atom)

| compound | a (Å) | formation energy (eV/atom) |
| --- | --- | --- |
| Cr3B7IO13 | 12.132 | -2.489 |
| Mn3B7IO13 | 12.258 | -2.557 |
| Fe3B7IO13 | 12.138 | -2.367 |
| Ni3B7IO13 | 11.986 | -2.306 |
| Cu3B7IO13 | 11.953 | -2.204 |
| Zn3B7IO13 | 12.063 | -2.459 |

M5BSi3, M = Nd, Tb, Dy, Ho, Er and Lu, space group P6_3/mcm (No. 193) (±5 kJ/mol per atom)

Nd5BSi3: a 8.785 Å; c 6.504 Å; volume per formula unit 217.4 Å³; M–B distance 2.69 Å; formation energy -443 kJ/mol. Tb5BSi3: a 8.532 Å; c 6.299 Å; volume per formula unit 198.5 Å³; M–B distance 2.60 Å; formation energy -521 kJ/mol. Dy5BSi3: a 8.469 Å; c 6.270 Å; volume per formula unit 194.7 Å³; M–B distance 2.58 Å; formation energy -537 kJ/mol. Ho5BSi3: a 8.426 Å; c 6.224 Å; volume per formula unit 191.3 Å³; M–B distance 2.56 Å; formation energy -549 kJ/mol. Er5BSi3: a 8.382 Å; c 6.201 Å; volume per formula unit 188.6 Å³; M–B distance 2.55 Å; formation energy -554 kJ/mol. Lu5BSi3: a 8.279 Å; c 6.110 Å; volume per formula unit 181.3 Å³; M–B distance 2.51 Å; formation energy -541 kJ/mol.